## Crystal structures (calculated, ±1.2 kcal/mol per atom)

### NaBaVF6
Space group Pna2_1 (No. 33), 72 atoms in the conventional cell
Cell: a = 18.836 Å, b = 5.571 Å, c = 9.918 Å
Ba ×4; neighbours 10 F at 2.59–3.21 Å
Ba ×4; neighbours 10 F at 2.61–3.23 Å
Na ×4; neighbours 7 F at 2.27–2.48 Å
Na ×4; neighbours 8 F at 2.29–2.83 Å
V ×4; neighbours 6 F at 1.90–1.98 Å
V ×4; neighbours 6 F at 1.90–1.97 Å
F ×4; neighbours 1 V at 1.92 Å, 2 Ba at 2.61 Å
F ×4; neighbours 1 V at 1.93 Å, 2 Na at 2.29–2.50 Å, 1 Ba at 2.62 Å
F ×4; neighbours 1 V at 1.96 Å, 1 Na at 2.27 Å, 2 Ba at 2.88–2.91 Å
F ×4; neighbours 1 V at 1.91 Å, 2 Na at 2.40–2.51 Å, 1 Ba at 2.68 Å
F ×4; neighbours 1 V at 1.93 Å, 2 Ba at 2.59–2.64 Å, 1 Na at 2.83 Å
F ×4; neighbours 1 V at 1.90 Å, 1 Na at 2.33 Å, 2 Ba at 2.75–3.23 Å
F ×4; neighbours 1 V at 1.92 Å, 2 Na at 2.39–2.48 Å, 1 Ba at 2.68 Å
F ×4; neighbours 1 V at 1.96 Å, 1 Na at 2.29 Å, 2 Ba at 2.83–2.96 Å
F ×4; neighbours 1 V at 1.98 Å, 1 Na at 2.46 Å, 2 Ba at 2.68–2.86 Å
F ×4; neighbours 1 V at 1.93 Å, 2 Na at 2.31–2.44 Å, 1 Ba at 2.64 Å
F ×4; neighbours 1 V at 1.90 Å, 1 Na at 2.34 Å, 2 Ba at 2.79–3.21 Å
F ×4; neighbours 1 V at 1.97 Å, 1 Na at 2.45 Å, 2 Ba at 2.67–2.93 Å
Volume 130.1 Å³ per formula unit, formation energy −732 kcal/mol

### CaNiLaCrO6
Space group Pc (No. 7), 20 atoms in the conventional cell
Cell: a = 5.421 Å, b = 5.485 Å, c = 9.208 Å, β = 125.96 °
Ca ×2; neighbours 10 O at 2.36–3.10 Å
La ×2; neighbours 12 O at 2.39–3.16 Å
Cr ×2; neighbours 6 O at 1.80–1.93 Å
Ni ×2; neighbours 6 O at 2.00–2.04 Å
O ×2; neighbours 1 Cr at 1.80 Å, 1 Ni at 2.00 Å, 2 La at 2.44–3.01 Å, 2 Ca at 2.45–3.10 Å
O ×2; neighbours 1 Cr at 1.89 Å, 1 Ni at 2.02 Å, 2 La at 2.40–3.14 Å, 2 Ca at 2.53–2.64 Å
O ×2; neighbours 1 Cr at 1.92 Å, 1 Ni at 2.01 Å, 2 La at 2.39–3.16 Å, 2 Ca at 2.51–2.65 Å
O ×2; neighbours 1 Cr at 1.89 Å, 1 Ni at 2.04 Å, 1 Ca at 2.37 Å, 2 La at 2.59–2.66 Å
O ×2; neighbours 1 Cr at 1.93 Å, 1 Ni at 2.03 Å, 1 Ca at 2.36 Å, 2 La at 2.59–2.68 Å
O ×2; neighbours 1 Cr at 1.80 Å, 1 Ni at 2.02 Å, 2 Ca at 2.38–3.08 Å, 2 La at 2.56–3.01 Å
Volume 110.8 Å³ per formula unit, formation energy −584 kcal/mol

### CdCoO3
Space group Pnma (No. 62), 20 atoms in the conventional cell
Cell: a = 5.297 Å, b = 7.402 Å, c = 5.332 Å
Cd ×4; neighbours 6 O at 2.21–2.52 Å
Co ×4; neighbours 6 O at 1.78–2.11 Å
O ×4; neighbours 2 Co at 1.94 Å, 2 Cd at 2.21–2.28 Å
O ×8; neighbours 2 Co at 1.78–2.11 Å, 2 Cd at 2.25–2.52 Å
Volume 52.3 Å³ per formula unit, formation energy −114 kcal/mol

### GeBr2
Space group C2/c (No. 15), 24 atoms in the conventional cell
Cell: a = 12.305 Å, b = 8.815 Å, c = 6.996 Å, β = 111.80 °
Ge ×8; neighbours 3 Br at 2.54–2.71 Å
Br ×8; neighbours 1 Ge at 2.54 Å
Br ×8; neighbours 2 Ge at 2.58–2.71 Å
Volume 88.1 Å³ per formula unit, formation energy −39 kcal/mol

### ZnB2C8N8
Space group P-3m1 (No. 164), 19 atoms in the conventional cell
Cell: a = 7.500 Å, c = 5.945 Å
Zn ×1; neighbours 6 N at 2.13 Å
B ×2; neighbours 4 C at 1.58 Å
C ×2; neighbours 1 N at 1.16 Å, 1 B at 1.58 Å
C ×6; neighbours 1 N at 1.15 Å, 1 B at 1.59 Å
N ×2; neighbours 1 C at 1.16 Å
N ×6; neighbours 1 C at 1.15 Å, 1 Zn at 2.13 Å
Volume 289.6 Å³ per formula unit, formation energy 75 kcal/mol

### NdCuGe
Space group P-6m2 (No. 187), 3 atoms in the conventional cell
Cell: a = 4.190 Å, c = 4.022 Å
Nd ×1; neighbours 6 Ge at 3.15 Å, 6 Cu at 3.15 Å, 8 Nd at 4.02–4.19 Å
Cu ×1; neighbours 3 Ge at 2.42 Å, 6 Nd at 3.15 Å
Ge ×1; neighbours 3 Cu at 2.42 Å, 6 Nd at 3.15 Å
Volume 61.2 Å³ per formula unit, formation energy −50 kcal/mol

* * *

## Crystal structures (±5 kJ/mol per atom)

MgNi2La2O6
Space group R3 (No. 146), 33 atoms in the conventional cell
Cell: a = 5.751 Å, c = 15.549 Å
La ×3 at 0.6667 0.3333 0.1104; neighbours 6 O at 2.35–2.54 Å
La ×3 at 0.0000 0.0000 0.1923; neighbours 6 O at 2.41–2.49 Å
Mg ×3 at 0.3333 0.6667 0.0842; neighbours 3 O at 1.90 Å
Ni ×3 at 0.3333 0.6667 0.2514; neighbours 3 O at 1.85 Å
Ni ×3 at 0.6667 0.3333 0.3215; neighbours 6 O at 2.09–2.17 Å
O ×9 at 0.2584 0.9521 0.0717; neighbours 1 Mg at 1.90 Å, 1 Ni at 2.09 Å, 2 La at 2.35–2.49 Å
O ×9 at 0.4114 0.3956 0.2329; neighbours 2 Ni at 1.85–2.17 Å, 2 La at 2.41–2.54 Å
Volume 148.4 Å³ per formula unit, formation energy -2556 kJ/mol

---

TiNi2Cu
Space group P4/mmm (No. 123), 4 atoms in the conventional cell
Cell: a = 3.048 Å, c = 5.248 Å
Ti ×1 at 0.0000 0.0000 0.5000; neighbours 8 Ni at 2.54 Å, 2 Cu at 2.62 Å, 4 Ti at 3.05 Å
Cu ×1 at 0.0000 0.0000 0.0000; neighbours 8 Ni at 2.51 Å, 2 Ti at 2.62 Å, 4 Cu at 3.05 Å
Ni ×2 at 0.5000 0.5000 0.7555; neighbours 4 Cu at 2.51 Å, 4 Ti at 2.54 Å, 6 Ni at 2.57–3.05 Å
Volume 48.8 Å³ per formula unit, formation energy -109 kJ/mol

---

RbPrMo2O8
Space group P4/nnc (No. 126), 24 atoms in the conventional cell, origin choice 2
Cell: a = 6.285 Å, c = 9.517 Å
Rb ×2 at 0.7500 0.7500 0.7500; neighbours 8 O at 3.00 Å
Pr ×2 at 0.7500 0.7500 0.2500; neighbours 8 O at 2.45 Å
Mo ×4 at 0.2500 0.7500 0.0000; neighbours 4 O at 1.77 Å
O ×16 at 0.9428 0.3669 0.8890; neighbours 1 Mo at 1.77 Å, 1 Pr at 2.45 Å, 1 Rb at 3.00 Å
Volume 187.9 Å³ per formula unit, formation energy -2942 kJ/mol

---

Sm3Ni6Si2
Space group Im-3m (No. 229), 44 atoms in the conventional cell
Cell: a = 8.817 Å
Sm ×12 at 0.0000 0.0000 0.7148; neighbours 8 Ni at 2.83–2.95 Å, 4 Si at 3.13 Å, 5 Sm at 3.56–3.79 Å
Si ×8 at 0.2500 0.2500 0.7500; neighbours 6 Ni at 2.42 Å, 6 Sm at 3.13 Å
Ni ×24 at 0.8310 0.8310 0.5000; neighbours 2 Si at 2.42 Å, 6 Ni at 2.55–2.98 Å, 4 Sm at 2.83–2.95 Å
Volume 171.4 Å³ per formula unit, formation energy -632 kJ/mol

---

Rb2PtSe2
Space group Immm (No. 71), 10 atoms in the conventional cell
Cell: a = 3.761 Å, b = 7.523 Å, c = 10.009 Å
Rb ×4 at 0.5000 0.5000 0.8035; neighbours 6 Se at 3.44–3.46 Å
Pt ×2 at 0.5000 0.0000 0.0000; neighbours 4 Se at 2.48 Å
Se ×4 at 0.0000 0.7846 0.0000; neighbours 2 Pt at 2.48 Å, 6 Rb at 3.44–3.46 Å
Volume 141.6 Å³ per formula unit, formation energy -489 kJ/mol

---

TlBa2W2O7
Space group Pm (No. 6), 12 atoms in the conventional cell
Cell: a = 4.115 Å, b = 3.854 Å, c = 11.399 Å, β = 97.96 °
Ba ×1 at 0.4031 0.0000 0.2901; neighbours 9 O at 2.55–3.13 Å
Ba ×1 at 0.5654 0.0000 0.7096; neighbours 9 O at 2.57–3.05 Å
Tl ×1 at 0.0473 0.5000 0.5008; neighbours 4 O at 2.35–2.73 Å
W ×1 at 0.8077 0.5000 0.0888; neighbours 6 O at 1.93–2.09 Å, 1 W at 2.58 Å
W ×1 at 0.1358 0.5000 0.9112; neighbours 6 O at 1.93–2.09 Å, 1 W at 2.58 Å
O ×1 at 0.7189 0.0000 0.4990; neighbours 2 Tl at 2.35 Å, 2 Ba at 2.55–2.57 Å
O ×1 at 0.3105 0.5000 0.0926; neighbours 3 W at 2.05–2.09 Å, 2 Ba at 2.95 Å
O ×1 at 0.7973 0.0000 0.0913; neighbours 2 W at 1.93 Å, 2 Ba at 2.96–3.13 Å
O ×1 at 0.6331 0.5000 0.9078; neighbours 3 W at 2.05–2.09 Å, 2 Ba at 2.95 Å
O ×1 at 0.1444 0.0000 0.9086; neighbours 2 W at 1.93 Å, 2 Ba at 3.04 Å
O ×1 at 0.8875 0.5000 0.2601; neighbours 1 W at 1.93 Å, 1 Tl at 2.73 Å, 4 Ba at 2.83–2.85 Å
O ×1 at 0.0490 0.5000 0.7399; neighbours 1 W at 1.94 Å, 1 Tl at 2.72 Å, 4 Ba at 2.76–2.92 Å
Volume 179.1 Å³ per formula unit, formation energy -2622 kJ/mol

---

LiBiSiO4
Space group R3 (No. 146), 126 atoms in the conventional cell
Cell: a = 14.142 Å, c = 9.804 Å
Li ×9 at 0.6318 0.5258 0.5792; neighbours 4 O at 1.91–2.04 Å
Li ×9 at 0.8482 0.5315 0.0882; neighbours 4 O at 1.88–1.98 Å
Si ×9 at 0.8038 0.7995 0.9145; neighbours 4 O at 1.62 Å
Si ×9 at 0.8592 0.5685 0.7503; neighbours 4 O at 1.62–1.65 Å
Bi ×9 at 0.3535 0.4769 0.7740; neighbours 5 O at 2.16–2.57 Å
Bi ×9 at 0.6314 0.5151 0.9061; neighbours 5 O at 2.11–2.74 Å
O ×9 at 0.8675 0.8077 0.0565; neighbours 1 Si at 1.63 Å, 1 Li at 2.00 Å, 1 Bi at 2.20 Å
O ×9 at 0.4384 0.5439 0.5768; neighbours 1 Si at 1.62 Å, 1 Li at 1.88 Å, 1 Bi at 2.22 Å
O ×9 at 0.6890 0.6843 0.9169; neighbours 1 Si at 1.63 Å, 1 Li at 1.95 Å, 1 Bi at 2.11 Å
O ×9 at 0.3286 0.3133 0.7685; neighbours 1 Si at 1.65 Å, 1 Li at 1.90 Å, 1 Bi at 2.16 Å
O ×9 at 0.6037 0.4574 0.1124; neighbours 1 Si at 1.63 Å, 1 Li at 1.97 Å, 1 Bi at 2.14 Å
O ×9 at 0.5287 0.3983 0.6765; neighbours 1 Si at 1.62 Å, 1 Li at 1.91 Å, 2 Bi at 2.57–2.74 Å
O ×9 at 0.7983 0.5329 0.8999; neighbours 1 Si at 1.65 Å, 1 Li at 1.98 Å, 1 Bi at 2.25 Å
O ×9 at 0.7894 0.6018 0.6468; neighbours 1 Si at 1.64 Å, 1 Li at 2.04 Å, 2 Bi at 2.49–2.54 Å
Volume 94.3 Å³ per formula unit, formation energy -1517 kJ/mol

---

Rb2AgYCl6
Space group Fm-3m (No. 225), 40 atoms in the conventional cell
Cell: a = 10.550 Å
Rb ×8 at 0.7500 0.2500 0.2500; neighbours 12 Cl at 3.73 Å
Y ×4 at 0.0000 0.0000 0.5000; neighbours 6 Cl at 2.60 Å
Ag ×4 at 0.0000 0.0000 0.0000; neighbours 6 Cl at 2.68 Å
Cl ×24 at 0.7538 0.0000 0.5000; neighbours 1 Y at 2.60 Å, 1 Ag at 2.68 Å, 4 Rb at 3.73 Å
Volume 293.5 Å³ per formula unit, formation energy -2058 kJ/mol